## Crystal structure (computed, ±1.2 kcal/mol per atom)

### Rh4GaAs
Space group Pmc2_1 (No. 26), 12 atoms in the conventional cell
Cell: a = 4.018 Å, b = 7.563 Å, c = 5.426 Å
Ga ×2; neighbours 10 Rh at 2.48–3.00 Å
As ×2; neighbours 10 Rh at 2.44–2.97 Å
Rh ×2; neighbours 1 As at 2.49 Å, 4 Ga at 2.55–2.76 Å, 8 Rh at 2.78–3.01 Å
Rh ×2; neighbours 4 As at 2.50–2.92 Å, 1 Ga at 2.57 Å, 8 Rh at 2.79–2.82 Å
Rh ×2; neighbours 3 As at 2.46–2.97 Å, 2 Ga at 2.56 Å, 8 Rh at 2.80–3.01 Å
Rh ×2; neighbours 2 As at 2.44 Å, 3 Ga at 2.48–3.00 Å, 8 Rh at 2.79–2.87 Å
Volume 82.4 Å³ per formula unit, formation energy -66 kcal/mol

* * *

## Crystal structure (±0.7 kcal/mol per atom)

### ZnGaAsSe
Space group R3m (No. 160), 12 atoms in the conventional cell
Cell: a = 3.989 Å, c = 19.652 Å
Zn ×3 at 0.0000 0.0000 0.0021; neighbours 1 As at 2.43 Å, 3 Se at 2.47 Å
Ga ×3 at 0.3333 0.6667 0.1652; neighbours 3 As at 2.43 Å, 1 Se at 2.46 Å
As ×3 at 0.0000 0.0000 0.1257; neighbours 3 Ga at 2.43 Å, 1 Zn at 2.43 Å
Se ×3 at 0.3333 0.6667 0.2904; neighbours 1 Ga at 2.46 Å, 3 Zn at 2.47 Å
Volume 90.3 Å³ per formula unit, formation energy -61 kcal/mol